# Relaxed crystal structures (calculated, ±3 kJ/mol per atom)

MgNi2Bi4O12
Space group Cm (No. 8), 38 atoms in the conventional cell
Cell: a = 8.426 Å, b = 6.709 Å, c = 9.490 Å, β = 91.57 °
Mg ×2 at 0.7017 0.5000 0.1459; neighbours 4 O at 1.94–1.96 Å
Ni ×2 at 0.4288 0.5000 0.9879; neighbours 5 O at 1.99–2.13 Å
Ni ×2 at 0.9873 0.5000 0.5039; neighbours 6 O at 2.01–2.21 Å
Bi ×2 at 0.4160 0.5000 0.3520; neighbours 5 O at 2.13–2.54 Å
Bi ×2 at 0.5692 0.5000 0.6751; neighbours 5 O at 2.03–2.09 Å
Bi ×2 at 0.0409 0.5000 0.1688; neighbours 6 O at 2.06–2.18 Å
Bi ×2 at 0.0066 0.5000 0.8286; neighbours 6 O at 1.97–2.21 Å
O ×4 at 0.0283 0.1910 0.1459; neighbours 1 Mg at 1.94 Å, 2 Bi at 2.09–2.54 Å, 1 Ni at 2.13 Å
O ×4 at 0.9944 0.1856 0.8371; neighbours 1 Ni at 1.99 Å, 2 Bi at 2.09–2.11 Å
O ×4 at 0.9885 0.1967 0.5194; neighbours 1 Ni at 2.04 Å, 2 Bi at 2.08–2.14 Å
O ×2 at 0.1934 0.5000 0.9966; neighbours 1 Ni at 1.99 Å, 2 Bi at 2.11–2.21 Å
O ×2 at 0.1640 0.5000 0.3594; neighbours 1 Ni at 2.05 Å, 2 Bi at 2.06–2.13 Å
O ×2 at 0.1459 0.5000 0.6657; neighbours 1 Bi at 1.97 Å, 1 Ni at 2.01 Å
O ×2 at 0.8527 0.5000 0.3038; neighbours 1 Mg at 1.94 Å, 1 Bi at 2.07 Å, 1 Ni at 2.18 Å
O ×2 at 0.8099 0.5000 0.6707; neighbours 2 Bi at 2.03–2.20 Å, 1 Ni at 2.21 Å
O ×2 at 0.8611 0.5000 0.9994; neighbours 1 Mg at 1.96 Å, 2 Bi at 2.06–2.18 Å
Volume 268.1 Å³ per formula unit, formation energy -1891 kJ/mol

VOF
Space group P2_1 (No. 4), 24 atoms in the conventional cell
Cell: a = 6.069 Å, b = 4.591 Å, c = 9.765 Å, β = 107.85 °
V ×2 at 0.4507 0.0279 0.1412; neighbours 3 O at 1.88–1.96 Å, 3 F at 2.03–2.10 Å
V ×2 at 0.1838 0.0034 0.6257; neighbours 4 O at 1.96–2.03 Å, 2 F at 2.04 Å
V ×2 at 0.9234 0.9669 0.1090; neighbours 3 O at 1.87–1.97 Å, 3 F at 2.04–2.11 Å
V ×2 at 0.6945 0.0031 0.6244; neighbours 2 O at 1.90–1.94 Å, 4 F at 1.94–2.02 Å
O ×2 at 0.8557 0.6850 0.9632; neighbours 3 V at 1.87–1.97 Å
O ×2 at 0.1134 0.6939 0.4691; neighbours 3 V at 1.90–2.03 Å
O ×2 at 0.4870 0.8127 0.7130; neighbours 3 V at 1.88–1.98 Å
O ×2 at 0.7343 0.8067 0.2190; neighbours 3 V at 1.94–2.01 Å
F ×2 at 0.3648 0.7132 0.9778; neighbours 3 V at 2.03–2.10 Å
F ×2 at 0.6076 0.7093 0.4729; neighbours 3 V at 1.95–2.04 Å
F ×2 at 0.2349 0.7908 0.2228; neighbours 3 V at 1.94–2.04 Å
F ×2 at 0.9869 0.7871 0.7280; neighbours 3 V at 2.01–2.11 Å
Volume 32.4 Å³ per formula unit, formation energy -807 kJ/mol

Mo5O14
Space group P1 (No. 1), 152 atoms in the conventional cell
Cell: a = 3.929 Å, b = 23.010 Å, c = 23.054 Å, α = 90.03 °, β = 90.08 °, γ = 90.10 °
Mo: neighbours 6 to 7 O at 1.71–2.22 Å
O: neighbours 2 to 3 Mo at 1.71–2.22 Å
Volume 260.5 Å³ per formula unit, formation energy -3589 kJ/mol

Ti2O
Space group P2/m (No. 10), 9 atoms in the conventional cell
Cell: a = 4.620 Å, b = 2.936 Å, c = 8.212 Å, β = 91.86 °
Ti ×2 at 0.7367 0.5000 0.0853; neighbours 4 O at 2.04 Å, 3 Ti at 2.56–2.85 Å
Ti ×2 at 0.2530 0.5000 0.5728; neighbours 2 O at 2.02 Å, 3 Ti at 2.59–2.81 Å
Ti ×2 at 0.7524 0.0000 0.7577; neighbours 3 O at 2.15–2.48 Å
O ×2 at 0.7134 0.0000 0.2578; neighbours 6 Ti at 2.02–2.48 Å
O ×1 at 0.0000 0.0000 0.0000; neighbours 6 Ti at 2.04–2.26 Å
Volume 37.1 Å³ per formula unit, formation energy -546 kJ/mol

Pb10SO13F2
Space group P-1 (No. 2), 52 atoms in the conventional cell
Cell: a = 9.583 Å, b = 10.448 Å, c = 10.459 Å, α = 69.39 °, β = 88.91 °, γ = 70.17 °
Pb ×2 at 0.4678 0.5595 0.1769; neighbours 4 O at 2.29–2.45 Å, 1 F at 2.77 Å
Pb ×2 at 0.3469 0.9645 0.0959; neighbours 5 O at 2.27–3.01 Å
Pb ×2 at 0.4402 0.6950 0.4600; neighbours 5 O at 2.27–3.04 Å
Pb ×2 at 0.8355 0.4773 0.5900; neighbours 5 O at 2.24–2.85 Å, 1 F at 2.51 Å
Pb ×2 at 0.3970 0.8538 0.7972; neighbours 4 O at 2.18–2.72 Å
Pb ×2 at 0.8395 0.5864 0.8907; neighbours 5 O at 2.08–2.23 Å, 1 F at 2.17 Å
Pb ×2 at 0.0830 0.7939 0.0382; neighbours 4 O at 2.24–2.63 Å
Pb ×2 at 0.7340 0.7401 0.2452; neighbours 3 O at 2.24–2.39 Å, 2 F at 2.55–2.79 Å
Pb ×2 at 0.7394 0.8589 0.5704; neighbours 5 O at 2.22–2.91 Å
Pb ×2 at 0.1271 0.6947 0.7270; neighbours 4 O at 2.17–2.66 Å, 2 F at 2.31–2.84 Å
S ×2 at 0.0332 0.9199 0.3166; neighbours 4 O at 1.47–1.49 Å
O ×2 at 0.5012 0.7397 0.2351; neighbours 4 Pb at 2.24–2.34 Å
O ×2 at 0.6027 0.4764 0.6039; neighbours 4 Pb at 2.24–2.31 Å
O ×2 at 0.4252 0.0124 0.8748; neighbours 4 Pb at 2.18–2.39 Å
O ×2 at 0.6910 0.7211 0.4643; neighbours 4 Pb at 2.26–2.51 Å
O ×2 at 0.3212 0.7729 0.0049; neighbours 4 Pb at 2.24–2.58 Å
O ×2 at 0.9271 0.6550 0.6889; neighbours 4 Pb at 2.17–2.79 Å
O ×2 at 0.7895 0.4364 0.8233; neighbours 4 Pb at 2.12–2.45 Å
O ×2 at 0.1518 0.8156 0.2702; neighbours 1 S at 1.49 Å, 4 Pb at 2.63–3.04 Å
O ×2 at 0.1104 0.0396 0.7646; neighbours 1 S at 1.48 Å, 1 Pb at 2.72 Å
O ×2 at 0.0234 0.8489 0.4634; neighbours 1 S at 1.47 Å, 2 Pb at 2.66–2.91 Å
O ×2 at 0.0720 0.0518 0.2897; neighbours 1 S at 1.48 Å, 2 Pb at 2.64–2.91 Å
O ×2 at 0.6564 0.7716 0.7824; neighbours 3 Pb at 2.08–2.36 Å
O ×2 at 0.0249 0.6299 0.9523; neighbours 4 Pb at 2.14–2.49 Å
F ×2 at 0.7281 0.5897 0.0729; neighbours 4 Pb at 2.17–2.84 Å
F ×2 at 0.2535 0.5227 0.6346; neighbours 3 Pb at 2.31–2.55 Å
Volume 458.1 Å³ per formula unit, formation energy -3382 kJ/mol

SrS2O8
Space group Pbca (No. 61), 88 atoms in the conventional cell
Cell: a = 7.248 Å, b = 14.344 Å, c = 13.559 Å
Sr ×8 at 0.1617 0.1876 0.4358; neighbours 8 O at 2.47–2.84 Å
S ×8 at 0.1786 0.1804 0.1378; neighbours 4 O at 1.45–1.51 Å
S ×8 at 0.3523 0.4239 0.3756; neighbours 4 O at 1.44–1.52 Å
O ×8 at 0.1599 0.1909 0.2447; neighbours 1 S at 1.46 Å, 1 Sr at 2.59 Å
O ×8 at 0.5088 0.1954 0.4159; neighbours 1 S at 1.45 Å, 2 Sr at 2.53–2.84 Å
O ×8 at 0.3247 0.2371 0.0948; neighbours 1 S at 1.46 Å, 2 Sr at 2.58–2.68 Å
O ×8 at 0.2356 0.0791 0.1398; neighbours 1 S at 1.51 Å
O ×8 at 0.2117 0.3543 0.3915; neighbours 1 S at 1.44 Å, 1 Sr at 2.49 Å
O ×8 at 0.5133 0.4092 0.4364; neighbours 1 S at 1.44 Å, 1 Sr at 2.47 Å
O ×8 at 0.2200 0.0197 0.3805; neighbours 1 S at 1.47 Å, 1 Sr at 2.56 Å
O ×8 at 0.4062 0.4299 0.2673; neighbours 1 S at 1.52 Å
Volume 176.2 Å³ per formula unit, formation energy -1730 kJ/mol

MgScMo3O8
Space group P3m1 (No. 156), 13 atoms in the conventional cell
Cell: a = 5.743 Å, c = 5.269 Å
Mg ×1 at 0.3333 0.6667 0.2357; neighbours 6 O at 1.98 Å
Sc ×1 at 0.3333 0.6667 0.7358; neighbours 6 O at 2.14–2.18 Å
Mo ×3 at 0.8529 0.7058 0.2580; neighbours 6 O at 2.02–2.09 Å, 2 Mo at 2.53 Å
O ×3 at 0.4922 0.9844 0.4622; neighbours 1 Mg at 1.98 Å, 2 Mo at 2.09 Å, 1 Sc at 2.14 Å
O ×1 at 0.6667 0.3333 0.0885; neighbours 3 Mo at 2.06 Å
O ×3 at 0.6569 0.8284 0.0155; neighbours 1 Mg at 1.98 Å, 2 Mo at 2.05 Å, 1 Sc at 2.18 Å
O ×1 at 0.0000 0.0000 0.5221; neighbours 3 Mo at 2.02 Å
Volume 150.5 Å³ per formula unit, formation energy -2959 kJ/mol

Li4Co2MnO7
Space group C2/m (No. 12), 56 atoms in the conventional cell
Cell: a = 4.942 Å, b = 2.803 Å, c = 33.537 Å, β = 93.47 °
Li ×4 at 0.3687 0.0000 0.0724; neighbours 6 O at 1.97–2.28 Å
Li ×4 at 0.4385 0.5000 0.7759; neighbours 6 O at 2.07–2.11 Å
Li ×4 at 0.2194 0.0000 0.6379; neighbours 6 O at 2.07–2.11 Å
Li ×2 at 0.5000 0.0000 0.5000; neighbours 6 O at 2.07–2.11 Å
Li ×2 at 0.5000 0.5000 0.0000; neighbours 6 O at 2.10 Å
Mn ×4 at 0.7221 0.0000 0.1513; neighbours 6 O at 1.90–2.13 Å, 2 Mn at 2.80 Å
Co ×4 at 0.5796 0.0000 0.7069; neighbours 6 O at 1.92 Å
Co ×4 at 0.3596 0.5000 0.5690; neighbours 6 O at 1.92 Å
O ×4 at 0.5681 0.5000 0.1192; neighbours 3 Mn at 1.90–2.08 Å, 3 Li at 2.23–2.28 Å
O ×4 at 0.3140 0.0000 0.9604; neighbours 6 Li at 1.97–2.10 Å
O ×4 at 0.6267 0.0000 0.8145; neighbours 3 Mn at 1.93–2.13 Å, 3 Li at 2.07–2.09 Å
O ×4 at 0.3992 0.5000 0.6768; neighbours 3 Co at 1.92 Å, 3 Li at 2.08–2.11 Å
O ×4 at 0.1792 0.0000 0.5388; neighbours 3 Co at 1.92 Å, 3 Li at 2.07–2.11 Å
O ×4 at 0.4601 0.0000 0.4008; neighbours 3 Co at 1.92 Å, 3 Li at 2.07–2.11 Å
O ×4 at 0.7400 0.0000 0.2629; neighbours 3 Co at 1.92 Å, 3 Li at 2.07–2.11 Å
Volume 115.9 Å³ per formula unit, formation energy -2414 kJ/mol